Crystal structure (computed, machine-learned potential, ±1.2 kcal/mol per atom)

CaZnSn
Space group P6_3mc (No. 186), 6 atoms in the conventional cell
Cell: a = 4.633 Å, c = 7.534 Å
Ca ×2 at 0.0000 0.0000 0.2465
Zn ×2 at 0.3333 0.6667 0.0541
Sn ×2 at 0.3333 0.6667 0.4652
Volume 70.0 Å³ per formula unit, formation energy -38 kcal/mol